## SrCd2X2 (P-3m1), X = P, As and Sb (computed, ±0.05 eV/atom)

compound  a (Å)  c (Å)  volume per formula unit (Å³)  X–Cd distance (Å)  formation energy (eV/atom)
SrCd2P2   4.324  7.219  116.9                         2.63               -0.711
SrCd2As2  4.436  7.374  125.7                         2.71               -0.749
SrCd2Sb2  4.690  7.771  148.0                         2.86               -0.617